## Relaxed crystal structures (computed, from a machine-learned potential, ±0.05 eV per atom)

### YMoB2
Space group Amm2 (No. 38), 8 atoms in the conventional cell
Cell: a = 3.136 Å, b = 3.329 Å, c = 10.032 Å
Y ×2; neighbours 7 B at 2.64–2.85 Å, 8 Y at 3.14–4.57 Å, 6 Mo at 3.17–3.22 Å
B ×2; neighbours 2 B at 1.78 Å, 2 Mo at 2.24 Å, 4 Y at 2.64 Å
B ×2; neighbours 2 B at 1.78 Å, 4 Mo at 2.38 Å, 3 Y at 2.73–2.85 Å
Mo ×2; neighbours 6 B at 2.24–2.38 Å, 4 Mo at 3.14–3.33 Å, 6 Y at 3.17–3.22 Å
Volume 52.4 Å³ per formula unit, formation energy -1.59 eV per formula unit

---

### YMo3B7
Space group Pnma (No. 62), 44 atoms in the conventional cell
Cell: a = 10.999 Å, b = 3.091 Å, c = 12.820 Å
Y ×4; neighbours 13 B at 2.66–3.33 Å, 2 Y at 3.09 Å, 8 Mo at 3.24–3.68 Å
B ×4; neighbours 3 B at 1.75–1.79 Å, 4 Mo at 2.29–2.53 Å, 2 Y at 2.72 Å
B ×4; neighbours 3 B at 1.75–1.80 Å, 4 Mo at 2.32–2.43 Å, 2 Y at 2.69 Å
B ×4; neighbours 3 B at 1.74–1.81 Å, 4 Mo at 2.25–2.49 Å, 2 Y at 2.66 Å
B ×4; neighbours 3 B at 1.79–1.84 Å, 5 Mo at 2.30–2.45 Å, 1 Y at 2.81 Å
B ×4; neighbours 3 B at 1.74–1.81 Å, 3 Mo at 2.25–2.33 Å, 3 Y at 2.70–2.87 Å
B ×4; neighbours 2 B at 1.80 Å, 5 Mo at 2.31–2.37 Å, 2 Y at 2.78–3.33 Å
B ×4; neighbours 3 B at 1.81–1.84 Å, 5 Mo at 2.22–2.43 Å, 1 Y at 2.77 Å
Mo ×4; neighbours 9 B at 2.24–2.35 Å, 4 Mo at 3.00–3.09 Å, 4 Y at 3.30–3.31 Å
Mo ×4; neighbours 9 B at 2.22–2.33 Å, 5 Mo at 2.92–3.09 Å, 3 Y at 3.24–3.50 Å
Mo ×4; neighbours 12 B at 2.34–2.53 Å, 7 Mo at 2.92–3.09 Å, 1 Y at 3.68 Å
Volume 109.0 Å³ per formula unit, formation energy -6.12 eV per formula unit

---

### Zr9Mo4B
Space group P6_3/mmc (No. 194), 28 atoms in the conventional cell
Cell: a = 8.601 Å, c = 8.534 Å
Zr ×12; neighbours 1 B at 2.55 Å, 4 Mo at 2.96–3.11 Å, 9 Zr at 3.16–3.35 Å
Zr ×6; neighbours 2 Mo at 2.89 Å, 1 B at 3.07 Å, 10 Zr at 3.16–3.28 Å
B ×2; neighbours 9 Zr at 2.55–3.07 Å
Mo ×6; neighbours 4 Mo at 2.69–2.83 Å, 8 Zr at 2.89–3.11 Å
Mo ×2; neighbours 6 Mo at 2.69 Å, 6 Zr at 3.07 Å
Volume 273.4 Å³ per formula unit, formation energy -1.83 eV per formula unit
Same arrangement of atoms: Hf9Re4As, Hf9Os4B, Hf9Mo4Ge, Zr9Mo4Co

---

### BN
Space group R3m (No. 160), 6 atoms in the conventional cell
Cell: a = 2.499 Å, c = 9.916 Å
B ×3; neighbours 3 N at 1.44 Å
N ×3; neighbours 3 B at 1.44 Å
Volume 17.9 Å³ per formula unit, formation energy -2.67 eV per formula unit

---

### B9N
Space group I4/mmm (No. 139), 20 atoms in the conventional cell
Cell: a = 14.056 Å, c = 8.749 Å
B ×8; neighbours 3 B at 1.60–1.62 Å
B ×8; neighbours 3 B at 1.60 Å
B ×2
N ×2
Volume 864.2 Å³ per formula unit, formation energy 23.41 eV per formula unit

---

### BN
Space group P1 (No. 1), 100 atoms in the conventional cell
Cell: a = 9.879 Å, b = 10.487 Å, c = 10.554 Å, α = 87.20 °, β = 89.95 °, γ = 89.40 °
B: neighbours 1 to 4 N at 1.26–1.64 Å, 0 to 3 B at 1.54–2.01 Å
N: neighbours 0 to 4 B at 1.26–1.64 Å, 0 to 1 N at 1.10 Å
Volume 21.8 Å³ per formula unit, formation energy -0.96 eV per formula unit